## Polymorphs of Rb2KScF6 (calculated, machine-learned potential, ±6 kJ/mol)

1) I4/m, 178.4 Å³ per formula unit, relative energy 1.6 kJ/mol; a = 6.261 Å, c = 9.100 Å
   K (0.500, 0.500, 0.000): 6 F at 2.53 Å
   Rb (0.000, 0.500, 0.250): 12 F at 2.85–3.57 Å
   Sc (0.000, 0.000, 0.000): 6 F at 2.01 Å
   F (0.339, 0.222, 0.500): 1 Sc at 2.01 Å, 1 K at 2.54 Å, 4 Rb at 2.85–3.57 Å
   F (0.000, 0.000, 0.222): 1 Sc at 2.02 Å, 1 K at 2.53 Å, 4 Rb at 3.14 Å

2) Fm-3m, 180.6 Å³ per formula unit, relative energy 13.1 kJ/mol; a = 8.973 Å
   K (0.500, 0.500, 0.500): 6 F at 2.48 Å
   Rb (0.250, 0.750, 0.250): 12 F at 3.18 Å
   Sc (0.500, 0.000, 0.500): 6 F at 2.00 Å
   F (0.723, 0.000, 0.500): 1 Sc at 2.00 Å, 1 K at 2.48 Å, 4 Rb at 3.18 Å

3) P2_1/c, 179.2 Å³ per formula unit, relative energy 0.0 kJ/mol; a = 6.301 Å, b = 6.365 Å, c = 10.925 Å, β = 125.1 °
   K (0.500, 0.000, 0.500): 6 F at 2.55–2.57 Å
   Rb (0.757, 0.534, 0.750): 10 F at 2.80–3.58 Å
   Sc (0.000, 0.000, 0.000): 6 F at 2.01 Å
   F (0.140, 0.244, 0.460): 1 Sc at 2.02 Å, 1 K at 2.57 Å, 3 Rb at 2.81–3.14 Å
   F (0.777, 0.316, 0.532): 1 Sc at 2.01 Å, 1 K at 2.55 Å, 3 Rb at 2.82–3.13 Å
   F (0.287, 0.022, 0.219): 1 Sc at 2.01 Å, 1 K at 2.55 Å, 4 Rb at 2.80–3.58 Å

---

## Lattice parameter a in Å of Rb2AScX6, Fm-3m (±0.7%)

| A \ X | F | Cl | Br | I |
| --- | --- | --- | --- | --- |
| Li | 8.26 | 9.98 |  |  |
| Na | 8.53 | 10.27 | 10.87 | 11.78 |
| K | 8.97 |  | 11.29 | 12.18 |

---

## Polymorphs of RbScO2 (±0.6 kcal/mol)

A) R-3m, 57.8 Å³ per formula unit, relative energy 0.3 kcal/mol; a = 3.238 Å, c = 19.109 Å
   Rb (0.000, 0.000, 0.000): 6 O at 2.82 Å
   Sc (0.333, 0.667, 0.167): 6 O at 2.16 Å
   O (0.667, 0.333, 0.110): 3 Sc at 2.16 Å, 3 Rb at 2.82 Å
B) P6_3/mmc, 57.7 Å³ per formula unit, relative energy 0.0 kcal/mol; a = 3.237 Å, c = 12.727 Å
   Rb (0.333, 0.667, 0.750): 6 O at 2.82 Å
   Sc (0.000, 0.000, 0.000): 6 O at 2.16 Å
   O (0.333, 0.667, 0.416): 3 Sc at 2.16 Å, 3 Rb at 2.82 Å

---

## Polymorphs of RbScW2O8 (±1.9 kcal/mol)

a) P-3m1, 217.6 Å³ per formula unit, relative energy 9.6 kcal/mol; a = 5.813 Å, c = 7.436 Å
   Rb (0.000, 0.000, 0.000): 12 O at 2.97–3.36 Å
   Sc (0.000, 0.000, 0.500): 6 O at 2.08 Å
   W (0.333, 0.667, 0.256): 4 O at 1.74–1.79 Å
   O (0.165, 0.835, 0.331): 1 W at 1.79 Å, 1 Sc at 2.08 Å, 1 Rb at 2.97 Å
   O (0.333, 0.667, 0.022): 1 W at 1.74 Å, 3 Rb at 3.36 Å

b) C2/c, 149.2 Å³ per formula unit, relative energy 0.0 kcal/mol; a = 10.651 Å, b = 10.007 Å, c = 7.376 Å, β = 130.6 °
   Rb (0.500, 0.695, 0.750): 12 O at 2.76–3.35 Å
   Sc (0.500, 0.275, 0.750): 8 O at 2.11–2.89 Å
   W (0.302, 0.002, 0.773): 6 O at 1.79–2.19 Å
   O (0.312, 0.926, 0.561): 2 W at 1.79–2.19 Å, 2 Rb at 2.76–2.80 Å
   O (0.799, 0.154, 0.891): 1 W at 1.80 Å, 2 Sc at 2.17–2.89 Å, 1 Rb at 2.96 Å
   O (0.514, 0.114, 0.954): 2 W at 2.03–2.06 Å, 1 Sc at 2.13 Å, 1 Rb at 2.98 Å
   O (0.134, 0.905, 0.706): 1 W at 1.80 Å, 1 Sc at 2.11 Å, 2 Rb at 2.84–3.35 Å

---

## Reaction energies between solids at 0 K

Sc2S3 + Lu2O3 = Sc2O3 + Lu2S3
Formation energies (eV): Sc2S3 −11.074; Lu2O3 −19.872; Sc2O3 −19.925; Lu2S3 −11.690.
ΔE = 1×(−19.925) + 1×(−11.690) − 1×(−11.074) − 1×(−19.872) ≈ −0.67 ± 0.2 eV

K2Se + BaI2 = 2 KI + BaSe
Formation energies (eV): K2Se −3.842; BaI2 −6.325; KI −3.407; BaSe −4.789.
ΔE = 2×(−3.407) + 1×(−4.789) − 1×(−3.842) − 1×(−6.325) ≈ −1.44 ± 0.18 eV

---

## Lowest-energy products of mixtures of solids, 0 K

Sc2S3 + Tm2S3: no products of lower energy found

MnBr2 + EuBr2: no products of lower energy found

SnBr2 + LiBr: no products of lower energy found

VCl5 + NdCl3: no products of lower energy found